# Relaxed crystal structures (computed, machine-learned potential, ±0.05 eV/atom)

Mg3Eu
Space group Fm-3m (No. 225), 16 atoms in the conventional cell
Cell: a = 7.528 Å
Eu ×4 at 0.5000 0.0000 0.5000; neighbours 14 Mg at 3.26–3.76 Å
Mg ×4 at 0.0000 0.0000 0.5000; neighbours 8 Mg at 3.26 Å, 6 Eu at 3.76 Å
Mg ×8 at 0.7500 0.7500 0.2500; neighbours 4 Mg at 3.26 Å, 4 Eu at 3.26 Å
Volume 106.7 Å³ per formula unit, formation energy -0.070 eV/atom

Mg5Eu
Space group P6_3/mmc (No. 194), 36 atoms in the conventional cell
Cell: a = 10.347 Å, c = 10.574 Å
Eu ×6 at 0.8100 0.6199 0.7500; neighbours 14 Mg at 3.61–3.85 Å, 2 Eu at 4.45 Å
Mg ×2 at 0.0000 0.0000 0.0000; neighbours 6 Mg at 3.06 Å
Mg ×4 at 0.6667 0.3333 0.9979; neighbours 9 Mg at 2.99–3.21 Å, 3 Eu at 3.67 Å
Mg ×6 at 0.5000 0.0000 0.0000; neighbours 8 Mg at 2.91–3.17 Å, 4 Eu at 3.85 Å
Mg ×6 at 0.4318 0.8635 0.7500; neighbours 10 Mg at 2.91–3.20 Å, 2 Eu at 3.68 Å
Mg ×12 at 0.1624 0.3249 0.9104; neighbours 9 Mg at 3.06–3.47 Å, 3 Eu at 3.61–3.63 Å
Volume 163.4 Å³ per formula unit, formation energy -0.045 eV/atom

Mg5Eu
Space group P6/mmm (No. 191), 6 atoms in the conventional cell
Cell: a = 6.128 Å, c = 5.006 Å
Eu ×1 at 0.0000 0.0000 0.5000; neighbours 18 Mg at 3.54–3.96 Å
Mg ×3 at 0.5000 0.5000 0.0000; neighbours 8 Mg at 3.06 Å, 4 Eu at 3.96 Å
Mg ×2 at 0.6667 0.3333 0.5000; neighbours 6 Mg at 3.07 Å, 3 Eu at 3.54 Å
Volume 162.8 Å³ per formula unit, formation energy -0.053 eV/atom

MgEu3
Space group Fm-3m (No. 225), 16 atoms in the conventional cell
Cell: a = 8.535 Å
Eu ×8 at 0.2500 0.7500 0.2500; neighbours 10 Eu at 3.70–4.27 Å, 4 Mg at 3.70 Å
Eu ×4 at 0.0000 0.0000 0.0000; neighbours 8 Eu at 3.70 Å
Mg ×4 at 0.5000 0.0000 0.0000; neighbours 8 Eu at 3.70 Å
Volume 155.4 Å³ per formula unit, formation energy 0.005 eV/atom

MgEuMnO3
Space group Imm2 (No. 44), 12 atoms in the conventional cell
Cell: a = 3.332 Å, b = 4.213 Å, c = 10.752 Å
Eu ×2 at 0.5000 0.0000 0.3358; neighbours 8 O at 2.62–2.76 Å
Mg ×2 at 0.0000 0.5000 0.5225; neighbours 5 O at 1.98–2.11 Å
Mn ×2 at 0.0000 0.5000 0.1472; neighbours 5 O at 2.05–2.13 Å
O ×2 at 0.0000 0.0000 0.1317; neighbours 2 Mg at 2.04 Å, 2 Mn at 2.11 Å, 2 Eu at 2.76 Å
O ×2 at 0.0000 0.0000 0.5233; neighbours 2 Mg at 2.11 Å, 2 Mn at 2.13 Å, 2 Eu at 2.62 Å
O ×2 at 0.0000 0.5000 0.3381; neighbours 1 Mg at 1.98 Å, 1 Mn at 2.05 Å, 4 Eu at 2.69 Å
Volume 75.5 Å³ per formula unit, formation energy -2.681 eV/atom

Mg3EuSiN4
Space group I4_1/a (No. 88), 144 atoms in the conventional cell, origin choice 2
Cell: a = 11.484 Å, c = 13.498 Å
Eu ×16 at 0.7649 0.4886 0.4194; neighbours 7 N at 2.64–3.03 Å
Mg ×16 at 0.6385 0.2514 0.5706; neighbours 4 N at 2.06–2.25 Å
Mg ×16 at 0.4797 0.4105 0.4400; neighbours 4 N at 1.99–2.18 Å
Mg ×16 at 0.0269 0.5952 0.4381; neighbours 4 N at 2.06–2.22 Å
Si ×16 at 0.8223 0.7136 0.5556; neighbours 4 N at 1.76–1.78 Å
N ×16 at 0.9057 0.5852 0.5506; neighbours 1 Si at 1.76 Å, 3 Mg at 2.06–2.22 Å, 2 Eu at 2.64–2.75 Å
N ×16 at 0.8471 0.2931 0.3337; neighbours 1 Si at 1.77 Å, 3 Mg at 2.06–2.18 Å, 1 Eu at 2.70 Å
N ×16 at 0.6744 0.6690 0.5646; neighbours 1 Si at 1.78 Å, 3 Mg at 1.99–2.10 Å, 2 Eu at 2.65–3.03 Å
N ×16 at 0.8257 0.3039 0.5503; neighbours 1 Si at 1.77 Å, 3 Mg at 2.06–2.25 Å, 2 Eu at 2.81–2.85 Å
Volume 111.3 Å³ per formula unit, formation energy -1.151 eV/atom

Na2MgEu2Ti3O10
Space group P4mm (No. 99), 18 atoms in the conventional cell
Cell: a = 3.740 Å, c = 16.702 Å
Na ×1 at 0.5000 0.5000 0.4302; neighbours 9 O at 2.35–2.89 Å
Na ×1 at 0.0000 0.0000 0.5626; neighbours 9 O at 2.22–3.04 Å
Eu ×1 at 0.5000 0.5000 0.2019; neighbours 8 O at 2.46–2.74 Å
Eu ×1 at 0.0000 0.0000 0.8005; neighbours 8 O at 2.45–2.78 Å
Mg ×1 at 0.0000 0.0000 0.0456; neighbours 5 O at 1.89–2.07 Å
Ti ×1 at 0.5000 0.5000 0.6742; neighbours 5 O at 1.72–1.94 Å
Ti ×1 at 0.0000 0.0000 0.3250; neighbours 6 O at 1.74–2.78 Å
Ti ×1 at 0.5000 0.5000 0.9565; neighbours 5 O at 1.76–1.96 Å
O ×2 at 0.5000 0.0000 0.2978; neighbours 2 Ti at 1.92 Å, 2 Eu at 2.46 Å, 2 Na at 2.89 Å
O ×2 at 0.0000 0.5000 0.7060; neighbours 2 Ti at 1.94 Å, 2 Eu at 2.45 Å, 2 Na at 3.04 Å
O ×1 at 0.0000 0.0000 0.4294; neighbours 1 Ti at 1.74 Å, 5 Na at 2.22–2.64 Å
O ×1 at 0.5000 0.5000 0.5710; neighbours 1 Ti at 1.72 Å, 5 Na at 2.35–2.65 Å
O ×1 at 0.0000 0.0000 0.1587; neighbours 1 Mg at 1.89 Å, 4 Eu at 2.74 Å, 1 Ti at 2.78 Å
O ×2 at 0.5000 0.0000 0.9926; neighbours 2 Ti at 1.96 Å, 2 Mg at 2.07 Å
O ×1 at 0.5000 0.5000 0.8512; neighbours 1 Ti at 1.76 Å, 4 Eu at 2.78 Å
Volume 233.6 Å³ per formula unit, formation energy -3.048 eV/atom

MgEuNi
Space group P2_13 (No. 198), 12 atoms in the conventional cell
Cell: a = 6.688 Å
Eu ×4 at 0.6673 0.1673 0.3327; neighbours 4 Ni at 3.04–3.28 Å, 7 Mg at 3.48–3.76 Å, 6 Eu at 4.17 Å
Mg ×4 at 0.3424 0.8424 0.6576; neighbours 3 Ni at 2.51 Å, 7 Eu at 3.48–3.76 Å
Ni ×4 at 0.9508 0.4508 0.0492; neighbours 3 Mg at 2.51 Å, 4 Eu at 3.04–3.28 Å
Volume 74.8 Å³ per formula unit, formation energy -0.006 eV/atom

---

# Relaxed crystal structures (±0.03 eV/atom)

MgEuO3
Space group Amm2 (No. 38), 10 atoms in the conventional cell
Cell: a = 4.153 Å, b = 4.547 Å, c = 6.587 Å
Eu ×2; neighbours 7 O at 2.26–2.50 Å
Mg ×2; neighbours 6 O at 1.98–2.08 Å
O ×4; neighbours 2 Mg at 1.98–2.03 Å, 2 Eu at 2.41 Å
O ×2; neighbours 2 Mg at 2.08 Å, 3 Eu at 2.26–2.50 Å
Volume 62.2 Å³ per formula unit, formation energy -2.621 eV/atom

MgEuSnWO6
Space group F-43m (No. 216), 40 atoms in the conventional cell
Cell: a = 7.874 Å
Eu ×4; neighbours 12 O at 2.78 Å
Mg ×4; neighbours 6 O at 2.03 Å
Sn ×4; neighbours 12 O at 2.78 Å
W ×4; neighbours 6 O at 1.91 Å
O ×24; neighbours 1 W at 1.91 Å, 1 Mg at 2.03 Å, 2 Sn at 2.78 Å, 2 Eu at 2.78 Å
Volume 122.1 Å³ per formula unit, formation energy -2.489 eV/atom

SrMgEuWO6
Space group F-43m (No. 216), 40 atoms in the conventional cell
Cell: a = 7.870 Å
Sr ×4; neighbours 12 O at 2.78 Å
Eu ×4; neighbours 12 O at 2.78 Å
Mg ×4; neighbours 6 O at 2.03 Å
W ×4; neighbours 6 O at 1.91 Å
O ×24; neighbours 1 W at 1.91 Å, 1 Mg at 2.03 Å, 2 Sr at 2.78 Å, 2 Eu at 2.78 Å
Volume 121.9 Å³ per formula unit, formation energy -3.035 eV/atom

MgEu2TiO4
Space group Pm (No. 6), 8 atoms in the conventional cell
Cell: a = 3.912 Å, b = 3.869 Å, c = 7.865 Å, β = 90.79 °
Eu ×1; neighbours 5 O at 2.36–2.61 Å
Eu ×1; neighbours 9 O at 2.39–2.87 Å
Mg ×1; neighbours 3 O at 2.02–2.04 Å
Ti ×1; neighbours 5 O at 1.93–1.99 Å
O ×1; neighbours 1 Ti at 1.93 Å, 1 Mg at 2.02 Å, 4 Eu at 2.64–2.87 Å
O ×1; neighbours 2 Mg at 2.04 Å, 2 Eu at 2.36–2.39 Å
O ×1; neighbours 2 Ti at 1.95 Å, 4 Eu at 2.54–2.78 Å
O ×1; neighbours 2 Ti at 1.93–1.99 Å, 4 Eu at 2.61–2.70 Å
Volume 119.0 Å³ per formula unit, formation energy -2.826 eV/atom